Crystal structures (calculated, from a machine-learned potential, ±0.7 kcal/mol per atom)

### LiVO2F2
Space group P2_1 (No. 4), 12 atoms in the conventional cell
Cell: a = 6.152 Å, b = 3.554 Å, c = 6.484 Å, β = 111.72 °
Li ×2 at 0.8568 0.6836 0.3094; neighbours 3 F at 1.87–1.99 Å, 1 O at 2.04 Å
V ×2 at 0.6493 0.7462 0.7299; neighbours 4 O at 1.59–2.38 Å, 2 F at 1.86–1.92 Å
O ×2 at 0.6027 0.2842 0.6508; neighbours 3 V at 1.71–2.38 Å
O ×2 at 0.8145 0.7491 0.9849; neighbours 1 V at 1.59 Å, 1 Li at 2.04 Å
F ×2 at 0.6365 0.2937 0.2370; neighbours 1 V at 1.86 Å, 1 Li at 1.87 Å
F ×2 at 0.1118 0.3022 0.3930; neighbours 2 Li at 1.91–1.99 Å, 1 V at 1.92 Å
Volume 65.9 Å³ per formula unit, formation energy -377 kcal/mol

### Li3V4O3F9
Space group P1 (No. 1), 38 atoms in the conventional cell
Cell: a = 5.050 Å, b = 5.402 Å, c = 16.824 Å, α = 88.49 °, β = 82.40 °, γ = 62.47 °
Li ×1 at 0.8231 0.6783 0.7026; neighbours 1 O at 1.89 Å, 4 F at 1.95–2.26 Å
Li ×1 at 0.6987 0.5784 0.0460; neighbours 3 F at 1.89–2.20 Å, 2 O at 1.97–2.18 Å
Li ×1 at 0.3112 0.9344 0.4470; neighbours 4 F at 1.88–2.24 Å, 2 O at 2.20–2.29 Å
Li ×1 at 0.5728 0.2840 0.5685; neighbours 3 F at 1.88–2.28 Å, 1 O at 1.90 Å
Li ×1 at 0.4259 0.1835 0.9386; neighbours 2 O at 1.91–2.16 Å, 3 F at 1.95–2.10 Å
Li ×1 at 0.1709 0.3434 0.3018; neighbours 3 F at 1.88–2.19 Å, 2 O at 1.93–2.40 Å
V ×1 at 0.9962 0.9901 0.0003; neighbours 2 O at 1.87–1.94 Å, 4 F at 1.97–2.05 Å
V ×1 at 0.7601 0.6258 0.8755; neighbours 2 O at 1.88–1.92 Å, 4 F at 2.00–2.04 Å
V ×1 at 0.5216 0.2815 0.7548; neighbours 1 O at 1.78 Å, 5 F at 1.98–2.07 Å
V ×1 at 0.5017 0.7538 0.2499; neighbours 1 O at 1.78 Å, 5 F at 1.97–2.06 Å
V ×1 at 0.2601 0.9104 0.6235; neighbours 1 O at 1.81 Å, 5 F at 1.91–2.06 Å
V ×1 at 0.7215 0.1133 0.3698; neighbours 2 O at 1.78–1.90 Å, 4 F at 2.00–2.10 Å
V ×1 at 0.0305 0.4790 0.4957; neighbours 2 O at 1.83–1.90 Å, 4 F at 1.99–2.10 Å
V ×1 at 0.2362 0.3621 0.1200; neighbours 1 O at 1.80 Å, 5 F at 1.96–2.07 Å
O ×1 at 0.8038 0.7985 0.9646; neighbours 2 V at 1.87 Å, 2 Li at 1.97–2.16 Å
O ×1 at 0.6646 0.9490 0.2880; neighbours 2 V at 1.78 Å, 1 Li at 2.40 Å
O ×1 at 0.7072 0.4750 0.7800; neighbours 2 V at 1.78–1.92 Å, 1 Li at 1.89 Å
O ×1 at 0.3027 0.3275 0.4056; neighbours 2 V at 1.83–1.90 Å, 2 Li at 1.93–2.20 Å
O ×1 at 0.2615 0.1857 0.5604; neighbours 2 V at 1.81–1.90 Å, 2 Li at 1.90–2.29 Å
O ×1 at 0.1537 0.2298 0.0343; neighbours 2 V at 1.80–1.94 Å, 2 Li at 1.91–2.18 Å
F ×1 at 0.7737 0.9248 0.8038; neighbours 2 V at 1.98–2.01 Å, 1 Li at 2.11 Å
F ×1 at 0.7278 0.8029 0.4434; neighbours 1 Li at 1.88 Å, 2 V at 1.99–2.05 Å
F ×1 at 0.7167 0.3304 0.9416; neighbours 2 Li at 1.97–2.20 Å, 2 V at 2.00–2.05 Å
F ×1 at 0.7081 0.6504 0.5978; neighbours 1 Li at 1.96 Å, 2 V at 2.03–2.10 Å
F ×1 at 0.7872 0.6035 0.1503; neighbours 1 Li at 1.89 Å, 2 V at 1.97–2.02 Å
F ×1 at 0.8069 0.1016 0.6511; neighbours 1 Li at 1.89 Å, 2 V at 2.02–2.05 Å
F ×1 at 0.8232 0.2490 0.4718; neighbours 2 Li at 1.88–2.24 Å, 2 V at 2.04–2.10 Å
F ×1 at 0.3147 0.8718 0.9073; neighbours 2 V at 1.97–2.02 Å, 1 Li at 2.10 Å
F ×1 at 0.7616 0.4223 0.3102; neighbours 1 Li at 1.89 Å, 2 V at 2.00 Å
F ×1 at 0.2511 0.5744 0.6829; neighbours 1 Li at 1.95 Å, 2 V at 2.04–2.06 Å
F ×1 at 0.6790 0.1544 0.0928; neighbours 2 V at 1.97 Å
F ×1 at 0.2281 0.7073 0.5300; neighbours 2 Li at 1.96–2.28 Å, 2 V at 2.01–2.04 Å
F ×1 at 0.1794 0.9007 0.3492; neighbours 1 Li at 1.90 Å, 2 V at 2.04–2.06 Å
F ×1 at 0.2160 0.3946 0.8512; neighbours 1 Li at 1.95 Å, 2 V at 1.98–2.04 Å
F ×1 at 0.2979 0.5278 0.2214; neighbours 1 Li at 1.88 Å, 2 V at 2.03–2.07 Å
F ×1 at 0.3472 0.0318 0.7178; neighbours 2 V at 1.91–2.07 Å, 1 Li at 2.26 Å
F ×1 at 0.2726 0.6747 0.0647; neighbours 1 Li at 1.95 Å, 2 V at 1.98–2.03 Å
F ×1 at 0.2247 0.0869 0.1965; neighbours 2 V at 1.96–1.98 Å, 1 Li at 2.19 Å
Volume 201.6 Å³ per formula unit, formation energy -1287 kcal/mol

### Li2VOF4
Space group P1 (No. 1), 32 atoms in the conventional cell
Cell: a = 3.732 Å, b = 9.631 Å, c = 11.098 Å, α = 115.64 °, β = 99.12 °, γ = 90.48 °
Li ×1 at 0.0280 0.1772 0.0748; neighbours 5 F at 1.84–2.09 Å
Li ×1 at 0.5521 0.6774 0.0750; neighbours 5 F at 1.84–2.09 Å
Li ×1 at 0.7973 0.6479 0.5751; neighbours 5 F at 1.84–2.09 Å
Li ×1 at 0.2923 0.1475 0.5751; neighbours 5 F at 1.84–2.09 Å
Li ×1 at 0.3978 0.5584 0.7449; neighbours 5 F at 1.85–2.21 Å, 1 O at 2.46 Å
Li ×1 at 0.8668 0.0588 0.7452; neighbours 5 F at 1.85–2.22 Å, 1 O at 2.45 Å
Li ×1 at 0.6185 0.4362 0.2451; neighbours 5 F at 1.85–2.21 Å, 1 O at 2.45 Å
Li ×1 at 0.1151 0.9364 0.2451; neighbours 5 F at 1.85–2.21 Å, 1 O at 2.45 Å
V ×1 at 0.6546 0.8508 0.4409; neighbours 2 O at 1.62–2.13 Å, 4 F at 1.88–1.98 Å
V ×1 at 0.4041 0.3400 0.9410; neighbours 2 O at 1.62–2.13 Å, 4 F at 1.88–1.98 Å
V ×1 at 0.1550 0.3511 0.4412; neighbours 2 O at 1.62–2.13 Å, 4 F at 1.88–1.98 Å
V ×1 at 0.0500 0.8402 0.9410; neighbours 2 O at 1.62–2.13 Å, 4 F at 1.88–1.98 Å
O ×1 at 0.7194 0.3631 0.4333; neighbours 2 V at 1.62–2.13 Å, 1 Li at 2.45 Å
O ×1 at 0.2189 0.8627 0.4327; neighbours 2 V at 1.62–2.13 Å, 1 Li at 2.45 Å
O ×1 at 0.4780 0.8205 0.9330; neighbours 2 V at 1.62–2.13 Å, 1 Li at 2.46 Å
O ×1 at 0.9677 0.3198 0.9327; neighbours 2 V at 1.62–2.13 Å, 1 Li at 2.45 Å
F ×1 at 0.4525 0.4932 0.8807; neighbours 2 Li at 1.85–2.09 Å, 1 V at 1.88 Å
F ×1 at 0.9483 0.9931 0.8806; neighbours 2 Li at 1.85–2.09 Å, 1 V at 1.88 Å
F ×1 at 0.6994 0.6376 0.3806; neighbours 2 Li at 1.85–2.09 Å, 1 V at 1.88 Å
F ×1 at 0.1967 0.1376 0.3806; neighbours 2 Li at 1.85–2.09 Å, 1 V at 1.88 Å
F ×1 at 0.3008 0.3537 0.6132; neighbours 2 Li at 1.84–1.87 Å, 1 V at 1.89 Å
F ×1 at 0.7985 0.8538 0.6130; neighbours 2 Li at 1.84–1.87 Å, 1 V at 1.89 Å
F ×1 at 0.5507 0.5093 0.1130; neighbours 2 Li at 1.84–1.87 Å, 1 V at 1.89 Å
F ×1 at 0.0661 0.0092 0.1129; neighbours 2 Li at 1.84–1.87 Å, 1 V at 1.89 Å
F ×1 at 0.5236 0.2261 0.0488; neighbours 3 Li at 1.95–2.21 Å, 1 V at 1.95 Å
F ×1 at 0.0326 0.7260 0.0489; neighbours 3 Li at 1.95–2.21 Å, 1 V at 1.95 Å
F ×1 at 0.2836 0.5728 0.5490; neighbours 1 V at 1.95 Å, 3 Li at 1.98–2.21 Å
F ×1 at 0.7794 0.0727 0.5487; neighbours 1 V at 1.95 Å, 3 Li at 1.97–2.22 Å
F ×1 at 0.1356 0.3546 0.2635; neighbours 1 V at 1.98 Å, 3 Li at 2.02–2.10 Å
F ×1 at 0.6386 0.8545 0.2633; neighbours 1 V at 1.98 Å, 3 Li at 2.01–2.13 Å
F ×1 at 0.8930 0.6591 0.7636; neighbours 1 V at 1.98 Å, 3 Li at 2.02–2.12 Å
F ×1 at 0.3852 0.1588 0.7634; neighbours 1 V at 1.98 Å, 3 Li at 2.02–2.09 Å
Volume 88.4 Å³ per formula unit, formation energy -557 kcal/mol

### Li2VO2F
Space group Cm (No. 8), 48 atoms in the conventional cell
Cell: a = 10.110 Å, b = 5.824 Å, c = 8.784 Å, β = 124.92 °
Li ×4 at 0.0075 0.2396 0.8663; neighbours 3 O at 1.86–2.37 Å, 3 F at 1.94–2.24 Å
Li ×2 at 0.2752 0.5000 0.8589; neighbours 4 O at 1.86–2.36 Å, 2 F at 2.01 Å
Li ×2 at 0.2685 0.0000 0.8593; neighbours 4 F at 1.93–2.25 Å, 2 O at 2.23 Å
Li ×2 at 0.7429 0.0000 0.1515; neighbours 3 F at 2.01 Å, 3 O at 2.20 Å
Li ×4 at 0.9925 0.2312 0.1437; neighbours 4 O at 1.87–2.26 Å, 2 F at 2.04 Å
Li ×2 at 0.7252 0.5000 0.1395; neighbours 4 O at 1.87–2.27 Å, 2 F at 2.02 Å
V ×4 at 0.9998 0.7377 0.4934; neighbours 5 O at 1.98 Å, 1 F at 2.13 Å, 2 V at 2.77 Å
V ×2 at 0.2490 0.0000 0.4988; neighbours 6 O at 2.01 Å
V ×2 at 0.2387 0.5000 0.4941; neighbours 5 O at 1.98 Å, 1 F at 2.15 Å, 2 V at 2.78 Å
O ×2 at 0.9914 0.5000 0.6485; neighbours 3 V at 1.98–2.01 Å, 3 Li at 2.36 Å
O ×2 at 1.0000 0.0000 0.0003; neighbours 6 Li at 1.86–1.87 Å
O ×4 at 0.2387 0.7489 0.6494; neighbours 3 V at 1.98–2.01 Å, 3 Li at 2.20–2.26 Å
O ×4 at 0.7618 0.7561 0.3537; neighbours 3 V at 1.98–2.01 Å, 3 Li at 2.20–2.26 Å
O ×2 at 0.0062 0.0000 0.3531; neighbours 3 V at 1.99–2.02 Å, 3 Li at 2.20–2.22 Å
O ×2 at 0.9992 0.5000 0.3312; neighbours 3 V at 1.98 Å, 3 Li at 2.24–2.27 Å
F ×4 at 0.2467 0.2502 0.9957; neighbours 6 Li at 1.98–2.04 Å
F ×2 at 0.9975 0.0000 0.6603; neighbours 3 V at 2.13–2.15 Å, 3 Li at 2.24 Å
F ×2 at 0.0004 0.5000 0.9990; neighbours 6 Li at 1.93–2.05 Å
Volume 53.0 Å³ per formula unit, formation energy -366 kcal/mol

### Li6V2O5F2
Space group P2/c (No. 13), 30 atoms in the conventional cell
Cell: a = 5.073 Å, b = 5.825 Å, c = 9.904 Å, β = 110.24 °
Li ×4 at 0.7941 0.0286 0.8828; neighbours 4 O at 1.93–2.08 Å, 1 F at 2.19 Å
Li ×4 at 0.7654 0.4755 0.8986; neighbours 4 O at 1.93–2.06 Å, 1 F at 2.20 Å
Li ×4 at 0.1782 0.7615 0.8826; neighbours 3 O at 1.87–2.24 Å, 2 F at 1.96–2.15 Å
V ×4 at 0.2627 0.2584 0.8786; neighbours 4 O at 1.91–2.03 Å, 2 F at 2.04–2.09 Å
O ×2 at 0.5000 0.2553 0.7500; neighbours 2 V at 2.03 Å, 4 Li at 2.06–2.08 Å
O ×2 at 0.0000 0.0239 0.7500; neighbours 4 Li at 1.94–2.01 Å, 2 V at 2.02 Å
O ×4 at 0.0492 0.2503 0.0039; neighbours 5 Li at 1.87–1.98 Å, 1 V at 1.91 Å
O ×2 at 0.5000 0.5000 0.0000; neighbours 4 Li at 1.94–2.24 Å, 2 V at 1.97 Å
F ×2 at 0.5000 0.0000 0.0000; neighbours 2 V at 2.04 Å, 4 Li at 2.15–2.19 Å
F ×2 at 0.0000 0.4895 0.2500; neighbours 4 Li at 1.96–2.20 Å, 2 V at 2.09 Å
Volume 137.3 Å³ per formula unit, formation energy -859 kcal/mol

### LiV6O7F5
Space group P1 (No. 1), 19 atoms in the conventional cell
Cell: a = 4.743 Å, b = 5.559 Å, c = 7.557 Å, α = 85.19 °, β = 89.23 °, γ = 89.04 °
Li ×1 at 0.4966 0.8948 0.1045; neighbours 1 F at 1.80 Å, 3 O at 1.81–1.88 Å
V ×1 at 0.9996 0.0016 0.9947; neighbours 4 O at 1.94–2.03 Å, 2 F at 2.01–2.05 Å
V ×1 at 0.0242 0.3234 0.6616; neighbours 3 O at 1.87–1.95 Å, 3 F at 2.02–2.07 Å
V ×1 at 0.4850 0.8456 0.6616; neighbours 3 O at 1.89–1.98 Å, 3 F at 2.01–2.09 Å
V ×1 at 0.4919 0.4785 0.9926; neighbours 4 O at 1.96–2.12 Å, 2 F at 2.03–2.06 Å
V ×1 at 0.5420 0.1890 0.3536; neighbours 4 O at 1.83–2.00 Å, 2 F at 2.11–2.27 Å
V ×1 at 0.9558 0.6743 0.3280; neighbours 3 O at 1.85–1.94 Å, 3 F at 2.08–2.11 Å
O ×1 at 0.1823 0.2958 0.8999; neighbours 3 V at 1.94–1.97 Å
O ×1 at 0.3110 0.1351 0.5672; neighbours 3 V at 1.87–1.94 Å
O ×1 at 0.3169 0.7958 0.9031; neighbours 1 Li at 1.88 Å, 3 V at 1.98–2.03 Å
O ×1 at 0.6773 0.1861 0.1020; neighbours 1 Li at 1.84 Å, 3 V at 1.96–2.02 Å
O ×1 at 0.6936 0.8643 0.4368; neighbours 3 V at 1.85–1.99 Å
O ×1 at 0.8025 0.6972 0.0936; neighbours 1 Li at 1.81 Å, 3 V at 1.92–2.12 Å
O ×1 at 0.8189 0.3711 0.4397; neighbours 3 V at 1.83–1.95 Å
F ×1 at 0.1952 0.9777 0.2355; neighbours 1 Li at 1.80 Å, 3 V at 2.05–2.27 Å
F ×1 at 0.1940 0.6379 0.5608; neighbours 3 V at 2.01–2.10 Å
F ×1 at 0.3100 0.4892 0.2406; neighbours 3 V at 2.06–2.11 Å
F ×1 at 0.6930 0.5267 0.7537; neighbours 3 V at 2.03–2.09 Å
F ×1 at 0.8061 0.0285 0.7591; neighbours 3 V at 2.01–2.03 Å
Volume 198.5 Å³ per formula unit, formation energy -1186 kcal/mol